Relaxed crystal structures (calculated, ±0.05 eV/atom)

Li2MnFeB2O6
Space group P1 (No. 1), 24 atoms in the conventional cell
Cell: a = 5.142 Å, b = 5.160 Å, c = 10.140 Å, α = 88.55 °, β = 89.50 °, γ = 60.25 °
Li ×1 at 0.9765 0.6765 0.3354; neighbours 4 O at 1.87–1.99 Å
Li ×1 at 0.0233 0.6533 0.8325; neighbours 4 O at 1.86–2.02 Å
Li ×1 at 0.9883 0.3461 0.5848; neighbours 4 O at 1.91–2.02 Å
Li ×1 at 0.0123 0.3378 0.0839; neighbours 4 O at 1.90–2.05 Å
Mn ×1 at 0.3336 0.6721 0.1184; neighbours 5 O at 2.05–2.25 Å
Mn ×1 at 0.6781 0.3230 0.8648; neighbours 5 O at 2.06–2.23 Å
Fe ×1 at 0.3132 0.0067 0.3683; neighbours 5 O at 1.97–2.20 Å
Fe ×1 at 0.6739 0.9962 0.6146; neighbours 5 O at 1.96–2.22 Å
B ×1 at 0.3428 0.9972 0.8717; neighbours 3 O at 1.37–1.39 Å
B ×1 at 0.3347 0.6689 0.6215; neighbours 3 O at 1.38 Å
B ×1 at 0.6608 0.3379 0.3755; neighbours 3 O at 1.38 Å
B ×1 at 0.6624 0.0052 0.1263; neighbours 3 O at 1.37–1.39 Å
O ×1 at 0.3182 0.9356 0.5837; neighbours 1 B at 1.38 Å, 1 Li at 1.95 Å, 2 Fe at 2.03–2.20 Å
O ×1 at 0.3188 0.7464 0.9029; neighbours 1 B at 1.39 Å, 1 Li at 1.95 Å, 2 Mn at 2.09–2.20 Å
O ×1 at 0.6143 0.9638 0.8306; neighbours 1 B at 1.38 Å, 1 Li at 1.91 Å, 1 Mn at 2.07 Å, 1 Fe at 2.22 Å
O ×1 at 0.6085 0.4181 0.6500; neighbours 1 B at 1.39 Å, 1 Li at 1.91 Å, 1 Fe at 2.07 Å, 1 Mn at 2.21 Å
O ×1 at 0.9114 0.7284 0.1407; neighbours 1 B at 1.37 Å, 2 Li at 1.92–1.99 Å, 1 Mn at 2.05 Å
O ×1 at 0.0781 0.6499 0.6347; neighbours 1 B at 1.38 Å, 2 Li at 1.92–2.02 Å, 1 Fe at 1.96 Å
O ×1 at 0.9150 0.3610 0.3890; neighbours 1 B at 1.38 Å, 2 Li at 1.87–2.02 Å, 1 Fe at 1.97 Å
O ×1 at 0.0979 0.2755 0.8863; neighbours 1 B at 1.37 Å, 2 Li at 1.86–2.05 Å, 1 Mn at 2.06 Å
O ×1 at 0.3934 0.5849 0.3375; neighbours 1 B at 1.38 Å, 1 Li at 1.95 Å, 1 Fe at 2.04 Å, 1 Mn at 2.25 Å
O ×1 at 0.3829 0.0406 0.1570; neighbours 1 B at 1.39 Å, 1 Li at 1.90 Å, 1 Mn at 2.09 Å, 1 Fe at 2.19 Å
O ×1 at 0.6866 0.2485 0.0829; neighbours 1 B at 1.38 Å, 1 Li at 1.95 Å, 2 Mn at 2.07–2.23 Å
O ×1 at 0.6751 0.0668 0.4031; neighbours 1 B at 1.39 Å, 1 Li at 1.97 Å, 2 Fe at 2.07–2.17 Å
Volume 116.7 Å³ per formula unit, formation energy -2.368 eV/atom

CsCeS2
Space group R-3m (No. 166), 12 atoms in the conventional cell
Cell: a = 4.242 Å, c = 23.921 Å
Cs ×3 at 0.0000 0.0000 0.0000; neighbours 6 S at 3.49 Å
Ce ×3 at 0.6667 0.3333 0.8333; neighbours 6 S at 2.88 Å
S ×6 at 0.0000 0.0000 0.7704; neighbours 3 Ce at 2.88 Å, 3 Cs at 3.49 Å
Volume 124.3 Å³ per formula unit, formation energy -2.151 eV/atom
Same arrangement of atoms: Ca2NCl, RbCeSe2, NaCoO2, Sr2NBr

ErZn5
Space group P6/mmm (No. 191), 6 atoms in the conventional cell
Cell: a = 5.259 Å, c = 4.179 Å
Er ×1 at 0.0000 0.0000 0.0000; neighbours 18 Zn at 3.04–3.36 Å, 2 Er at 4.18 Å
Zn ×3 at 0.5000 0.0000 0.5000; neighbours 8 Zn at 2.58–2.63 Å, 4 Er at 3.36 Å
Zn ×2 at 0.6667 0.3333 0.0000; neighbours 9 Zn at 2.58–3.04 Å, 3 Er at 3.04 Å
Volume 100.1 Å³ per formula unit, formation energy -0.278 eV/atom
Same arrangement of atoms: YbCu5, CeCu5, HoCo5, DyCo5

Li4Cr2P3O12
Space group P-1 (No. 2), 42 atoms in the conventional cell
Cell: a = 8.162 Å, b = 8.350 Å, c = 8.860 Å, α = 62.37 °, β = 89.59 °, γ = 61.99 °
Li ×2 at 0.2772 0.8185 0.8463; neighbours 4 O at 1.90–2.16 Å
Li ×2 at 0.9298 0.4032 0.8583; neighbours 4 O at 1.95–2.01 Å
Li ×2 at 0.6734 0.0553 0.8823; neighbours 4 O at 1.94–2.00 Å
Li ×2 at 0.4280 0.8467 0.4313; neighbours 3 O at 1.91–1.95 Å
Cr ×2 at 0.6642 0.6862 0.9589; neighbours 6 O at 2.03–2.47 Å
Cr ×2 at 0.1460 0.7121 0.4402; neighbours 6 O at 1.91–2.05 Å
P ×2 at 0.5500 0.4878 0.7533; neighbours 4 O at 1.52–1.55 Å
P ×2 at 0.2435 0.2234 0.7357; neighbours 4 O at 1.50–1.56 Å
P ×2 at 0.9630 0.7983 0.7535; neighbours 4 O at 1.50–1.57 Å
O ×2 at 0.2176 0.2266 0.9095; neighbours 1 P at 1.56 Å, 2 Li at 1.94–2.01 Å, 1 Cr at 2.07 Å
O ×2 at 0.1311 0.6858 0.9128; neighbours 1 P at 1.53 Å, 2 Li at 1.90–1.96 Å, 1 Cr at 2.37 Å
O ×2 at 0.5403 0.3025 0.9053; neighbours 1 P at 1.55 Å, 2 Li at 1.94–2.16 Å, 1 Cr at 2.04 Å
O ×2 at 0.5151 0.6545 0.7995; neighbours 1 P at 1.53 Å, 1 Li at 1.96 Å, 1 Cr at 2.05 Å
O ×2 at 0.7532 0.3866 0.7282; neighbours 1 P at 1.54 Å, 1 Li at 1.95 Å, 1 Cr at 2.02 Å
O ×2 at 0.4029 0.6037 0.5787; neighbours 1 P at 1.52 Å, 1 Li at 1.95 Å, 1 Cr at 1.99 Å
O ×2 at 0.1247 0.1327 0.7122; neighbours 1 P at 1.55 Å, 1 Li at 1.98 Å, 1 Cr at 2.03 Å
O ×2 at 0.4566 0.0747 0.7579; neighbours 1 P at 1.54 Å, 2 Li at 1.91–1.99 Å, 1 Cr at 2.47 Å
O ×2 at 0.8440 0.6927 0.8001; neighbours 1 P at 1.53 Å, 1 Li at 1.96 Å, 1 Cr at 2.03 Å
O ×2 at 0.9670 0.1954 0.4047; neighbours 1 P at 1.50 Å, 1 Cr at 1.91 Å
O ×2 at 0.1733 0.9680 0.2910; neighbours 1 P at 1.57 Å, 2 Li at 1.95–2.00 Å, 1 Cr at 2.05 Å
O ×2 at 0.8320 0.5558 0.4172; neighbours 1 P at 1.50 Å, 1 Cr at 1.91 Å
Volume 227.4 Å³ per formula unit, formation energy -2.536 eV/atom

LiTiH6O2F6
Space group P-1 (No. 2), 16 atoms in the conventional cell
Cell: a = 5.213 Å, b = 5.307 Å, c = 5.963 Å, α = 74.16 °, β = 74.73 °, γ = 81.83 °
Li ×1 at 0.0000 0.0000 0.5000; neighbours 4 F at 1.94 Å, 2 O at 2.47 Å
Ti ×1 at 0.0000 0.0000 0.0000; neighbours 6 F at 1.91–2.01 Å
H ×2 at 0.5144 0.2737 0.2896; neighbours 1 O at 1.02 Å
H ×2 at 0.2764 0.5281 0.2885; neighbours 1 O at 1.02 Å
H ×2 at 0.2918 0.3154 0.1290; neighbours 1 O at 1.02 Å
O ×2 at 0.3217 0.3365 0.2848; neighbours 3 H at 1.02 Å, 1 Li at 2.47 Å
F ×2 at 0.2392 0.2684 0.9205; neighbours 1 Ti at 1.91 Å
F ×2 at 0.7834 0.1534 0.2698; neighbours 1 Li at 1.94 Å, 1 Ti at 2.01 Å
F ×2 at 0.1760 0.8022 0.2648; neighbours 1 Li at 1.94 Å, 1 Ti at 2.01 Å
Volume 152.7 Å³ per formula unit, formation energy -2.136 eV/atom

LiAgF3
Space group P2_1/c (No. 14), 20 atoms in the conventional cell
Cell: a = 5.108 Å, b = 5.465 Å, c = 9.431 Å, β = 122.58 °
Li ×2 at 0.5000 0.0000 0.0000; neighbours 6 F at 1.95–2.16 Å
Li ×2 at 0.0000 0.0000 0.5000; neighbours 6 F at 1.96–2.15 Å
Ag ×4 at 0.7727 0.5781 0.2923; neighbours 7 F at 2.08–2.59 Å
F ×4 at 0.1061 0.0701 0.7496; neighbours 2 Ag at 2.11 Å, 2 Li at 2.15 Å
F ×4 at 0.7324 0.2911 0.4258; neighbours 2 Li at 1.96–2.02 Å, 3 Ag at 2.09–2.59 Å
F ×4 at 0.3748 0.2814 0.0764; neighbours 2 Li at 1.95–2.03 Å, 2 Ag at 2.08–2.54 Å
Volume 55.5 Å³ per formula unit, formation energy -1.897 eV/atom

Mn3GaC
Space group Amm2 (No. 38), 10 atoms in the conventional cell
Cell: a = 4.124 Å, b = 2.824 Å, c = 10.130 Å
Mn ×2 at 0.0000 0.0000 0.3900; neighbours 2 C at 1.98 Å, 9 Mn at 2.65–2.96 Å, 4 Ga at 2.72 Å
Mn ×2 at 0.0000 0.5000 0.6286; neighbours 2 C at 1.89 Å, 2 Ga at 2.46 Å, 9 Mn at 2.65–2.82 Å
Mn ×2 at 0.5000 0.0000 0.7334; neighbours 2 C at 2.07 Å, 3 Ga at 2.66–2.79 Å, 10 Mn at 2.71–2.96 Å
Ga ×2 at 0.5000 0.5000 0.4956; neighbours 9 Mn at 2.46–2.79 Å, 2 Ga at 2.82 Å
C ×2 at 0.0000 0.0000 0.7533; neighbours 6 Mn at 1.89–2.07 Å
Volume 59.0 Å³ per formula unit, formation energy -0.111 eV/atom

CH6ClNO
Space group Pbcm (No. 57), 40 atoms in the conventional cell
Cell: a = 7.601 Å, b = 8.652 Å, c = 5.968 Å
H ×4 at 0.6872 0.2523 0.2500; neighbours 1 O at 0.99 Å
H ×8 at 0.8294 0.4498 0.3935; neighbours 1 N at 1.04 Å
H ×4 at 0.7745 0.7027 0.2500; neighbours 1 C at 1.09 Å
H ×8 at 0.5904 0.6248 0.0998; neighbours 1 C at 1.09 Å
C ×4 at 0.6705 0.6163 0.2500; neighbours 3 H at 1.09 Å, 1 N at 1.47 Å
N ×4 at 0.7545 0.4635 0.2500; neighbours 2 H at 1.04 Å, 1 O at 1.41 Å, 1 C at 1.47 Å
Cl ×4 at 0.8573 0.0747 0.2500
O ×4 at 0.6209 0.3512 0.2500; neighbours 1 H at 0.99 Å, 1 N at 1.41 Å
Volume 98.1 Å³ per formula unit, formation energy -0.424 eV/atom

Crystal structures of Li3Fe4B4O12 (±15 kJ/mol)

A) P1, 230.4 Å³ per formula unit, energy above the lowest 15.2 kJ/mol; a = 5.141 Å, b = 8.904 Å, c = 11.250 Å, α = 66.9 °, β = 77.4 °, γ = 89.5 °
   Li: 4 O at 1.87–2.16 Å
   Fe: 5 O at 1.87–2.31 Å
   B: 3 O at 1.35–1.40 Å
   O: 1 B at 1.35–1.40 Å, 0 to 2 Li at 1.87–2.16 Å, 1 to 2 Fe at 1.87–2.31 Å

B) P1, 228.6 Å³ per formula unit, energy above the lowest 0.0 kJ/mol; a = 5.164 Å, b = 5.167 Å, c = 9.867 Å, α = 90.8 °, β = 90.0 °, γ = 119.7 °
   Li: 4 O at 1.87–2.17 Å
   Fe: 5 O at 1.88–2.22 Å
   B: 3 O at 1.36–1.41 Å
   O: 1 B at 1.36–1.41 Å, 1 to 2 Fe at 1.88–2.22 Å, 0 to 2 Li at 1.87–2.17 Å

C) P1, 230.5 Å³ per formula unit, energy above the lowest 1.2 kJ/mol; a = 5.150 Å, b = 8.899 Å, c = 10.061 Å, α = 89.7 °, β = 88.8 °, γ = 89.7 °
   Li: 4 O at 1.87–2.06 Å
   Fe: 5 O at 1.87–2.32 Å
   B: 3 O at 1.35–1.39 Å
   O: 1 B at 1.35–1.39 Å, 0 to 2 Li at 1.87–2.06 Å, 1 to 2 Fe at 1.87–2.32 Å

D) Pc, 229.7 Å³ per formula unit, energy above the lowest 15.9 kJ/mol; a = 5.163 Å, b = 8.830 Å, c = 10.082 Å, β = 91.7 °
   Li: 4 O at 1.88–2.05 Å
   Fe: 5 O at 1.88–2.39 Å
   B: 3 O at 1.35–1.39 Å
   O: 1 B at 1.35–1.39 Å, 0 to 2 Li at 1.88–2.05 Å, 1 to 2 Fe at 1.88–2.39 Å

E) P1, 229.6 Å³ per formula unit, energy above the lowest 18.8 kJ/mol; a = 5.139 Å, b = 8.965 Å, c = 11.136 Å, α = 67.3 °, β = 77.0 °, γ = 89.9 °
   Li: 4 O at 1.85–2.12 Å
   Fe: 5 O at 1.90–2.34 Å
   B: 3 O at 1.34–1.41 Å
   O: 1 B at 1.34–1.41 Å, 1 to 2 Fe at 1.90–2.34 Å, 0 to 2 Li at 1.85–2.12 Å

F) P1, 228.5 Å³ per formula unit, energy above the lowest 9.5 kJ/mol; a = 5.163 Å, b = 8.916 Å, c = 9.930 Å, α = 90.0 °, β = 88.5 °, γ = 89.8 °
   Li: 4 to 5 O at 1.86–2.40 Å
   Fe: 5 O at 1.89–2.28 Å
   B: 3 O at 1.35–1.41 Å
   O: 1 B at 1.35–1.41 Å, 0 to 2 Li at 1.86–2.40 Å, 1 to 2 Fe at 1.89–2.28 Å

Crystal structures of Mg6FeBO8 (±7 meV/atom)

A) Amm2, 146.6 Å³ per formula unit, energy above the lowest 0 meV/atom; a = 8.065 Å, b = 6.003 Å, c = 6.056 Å
   Mg: 6 O at 2.00–2.36 Å
   Fe: 4 O at 2.13 Å
   B: 4 O at 1.48–1.53 Å
   O: 0 to 1 B at 1.48–1.53 Å, 4 to 6 Mg at 2.00–2.36 Å, 0 to 2 Fe at 2.13 Å
B) Cm, 149.3 Å³ per formula unit, energy above the lowest 12 meV/atom; a = 5.796 Å, b = 6.004 Å, c = 8.584 Å, β = 90.5 °
   Mg: 6 O at 1.94–2.33 Å
   Fe: 4 O at 1.90–2.24 Å
   B: 3 O at 1.41–1.54 Å
   O: 2 to 6 Mg at 1.94–2.33 Å, 0 to 1 Fe at 1.90–2.24 Å, 0 to 1 B at 1.41–1.54 Å

Crystal structures of LiFe8B8O24 (±30 kJ/mol)

1) P1, 459.7 Å³ per formula unit, energy above the lowest 21.6 kJ/mol; a = 5.159 Å, b = 8.933 Å, c = 9.979 Å, α = 89.0 °, β = 90.0 °, γ = 89.0 °
   Li: 4 O at 1.95–2.23 Å
   Fe: 5 O at 1.81–2.22 Å
   B: 3 O at 1.33–1.40 Å
   O: 1 B at 1.33–1.40 Å, 1 to 2 Fe at 1.81–2.22 Å, 0 to 1 Li at 1.95–2.23 Å
2) P1, 461.3 Å³ per formula unit, energy above the lowest 12.3 kJ/mol; a = 5.198 Å, b = 8.882 Å, c = 9.996 Å, α = 91.0 °, β = 90.9 °, γ = 90.5 °
   Li: 4 O at 1.90–2.22 Å
   Fe: 5 O at 1.81–2.12 Å
   B: 3 O at 1.33–1.41 Å
   O: 1 B at 1.33–1.41 Å, 1 to 2 Fe at 1.81–2.12 Å, 0 to 1 Li at 1.90–2.22 Å
3) P1, 462.1 Å³ per formula unit, energy above the lowest 0.0 kJ/mol; a = 5.132 Å, b = 5.175 Å, c = 19.949 Å, α = 89.4 °, β = 88.5 °, γ = 60.8 °
   Li: 4 O at 1.89–2.08 Å
   Fe: 5 O at 1.82–2.10 Å
   B: 3 O at 1.34–1.39 Å
   O: 1 B at 1.34–1.39 Å, 1 to 2 Fe at 1.82–2.10 Å, 0 to 1 Li at 1.89–2.08 Å